## Relaxed crystal structures (computed, machine-learned potential, ±0.03 eV/atom)

### Zr5Sn3O
Space group P6_3/mcm (No. 193), 18 atoms in the conventional cell
Cell: a = 8.372 Å, c = 5.711 Å
Zr ×6 at 0.0000 0.7688 0.7500
Zr ×4 at 0.3333 0.6667 0.0000
Sn ×6 at 0.0000 0.5971 0.2500
O ×2 at 0.0000 0.0000 0.0000
Volume 173.4 Å³ per formula unit, formation energy -1.210 eV/atom
Same arrangement of atoms: V5BGe3

### WO5
Space group P2_1/c (No. 14), 24 atoms in the conventional cell
Cell: a = 8.219 Å, b = 3.940 Å, c = 9.860 Å, β = 105.70 °
W ×4 at 0.8396 0.6318 0.6727
O ×4 at 0.8428 0.5604 0.5041
O ×4 at 0.9242 0.1030 0.7028
O ×4 at 0.7025 0.4471 0.7983
O ×4 at 0.5957 0.5100 0.6529
O ×4 at 0.6214 0.8679 0.6347
Volume 76.8 Å³ per formula unit, formation energy -0.996 eV/atom

### CaCr2Si8O20
Space group P-42_1c (No. 114), 62 atoms in the conventional cell
Cell: a = 7.226 Å, c = 15.306 Å
Ca ×2 at 0.5000 0.5000 0.5000
Cr ×4 at 0.0000 0.5000 0.5767
Si ×8 at 0.6818 0.7695 0.1612
Si ×8 at 0.7524 0.6870 0.3596
O ×8 at 0.7878 0.5985 0.1195
O ×8 at 0.6251 0.7651 0.4372
O ×8 at 0.7767 0.5297 0.8728
O ×8 at 0.2187 0.0371 0.1322
O ×8 at 0.2594 0.1792 0.7665
Volume 399.6 Å³ per formula unit, formation energy -2.969 eV/atom

### CaTaF7
Space group P2_1/c (No. 14), 108 atoms in the conventional cell
Cell: a = 13.171 Å, b = 11.578 Å, c = 9.742 Å, β = 90.72 °
Ca ×4 at 0.5409 0.4038 0.7638
Ca ×4 at 0.8344 0.5890 0.9211
Ca ×4 at 0.1811 0.9191 0.0438
Ta ×4 at 0.6525 0.8469 0.0807
Ta ×4 at 0.3237 0.8783 0.4074
Ta ×4 at 0.9863 0.3487 0.7423
F ×4 at 0.0681 0.4766 0.6802
F ×4 at 0.8673 0.4482 0.6883
F ×4 at 0.6303 0.2540 0.6948
F ×4 at 0.7009 0.7060 0.9931
F ×4 at 0.1140 0.7378 0.7078
F ×4 at 0.6896 0.0441 0.4057
F ×4 at 0.7474 0.6473 0.7293
F ×4 at 0.4583 0.0896 0.8081
F ×4 at 0.3342 0.9784 0.9137
F ×4 at 0.0602 0.2897 0.1874
F ×4 at 0.5937 0.7197 0.1812
F ×4 at 0.9451 0.0632 0.4041
F ×4 at 0.2312 0.3912 0.5331
F ×4 at 0.9056 0.6708 0.1213
F ×4 at 0.3021 0.9153 0.2132
F ×4 at 0.4297 0.6862 0.0250
F ×4 at 0.4395 0.1301 0.0697
F ×4 at 0.5773 0.0023 0.6109
F ×4 at 0.2350 0.7627 0.4811
F ×4 at 0.9640 0.1675 0.0436
F ×4 at 0.2008 0.5315 0.8997
Volume 123.8 Å³ per formula unit, formation energy -3.701 eV/atom